# Relaxed crystal structures (computed, ±1.2 kcal/mol per atom)

### ErCoSi3
Space group Cmmm (No. 65), 20 atoms in the conventional cell
Cell: a = 3.874 Å, b = 20.992 Å, c = 3.913 Å
Er ×4 at 0.5000 0.8322 0.5000; neighbours 10 Si at 2.93–3.13 Å, 4 Co at 3.01 Å, 6 Er at 3.87–3.96 Å
Co ×4 at 0.5000 0.6101 0.0000; neighbours 5 Si at 2.22–2.26 Å, 4 Er at 3.01 Å
Si ×4 at 0.5000 0.5560 0.5000; neighbours 2 Co at 2.26 Å, 1 Si at 2.35 Å, 2 Er at 3.04 Å
Si ×4 at 0.5000 0.7161 0.0000; neighbours 1 Co at 2.22 Å, 2 Si at 2.40 Å, 6 Er at 2.93–3.13 Å
Si ×4 at 0.5000 0.9441 0.0000; neighbours 2 Co at 2.25 Å, 1 Si at 2.35 Å, 2 Er at 3.06 Å
Volume 79.6 Å³ per formula unit, formation energy −74 kcal/mol

### NaAgMn3P3O12
Space group P-1 (No. 2), 40 atoms in the conventional cell
Cell: a = 6.620 Å, b = 8.651 Å, c = 8.654 Å, α = 91.89 °, β = 107.46 °, γ = 107.21 °
Na ×1 at 0.0000 0.5000 0.5000; neighbours 8 O at 2.34–3.00 Å
Na ×1 at 0.5000 0.5000 0.5000; neighbours 8 O at 2.27–2.96 Å
Mn ×2 at 0.7421 0.7292 0.2631; neighbours 6 O at 2.15–2.34 Å
Mn ×2 at 0.6389 0.0622 0.3845; neighbours 6 O at 1.88–2.24 Å
Mn ×2 at 0.8603 0.6205 0.9351; neighbours 6 O at 2.06–2.29 Å
Ag ×2 at 0.7581 0.0176 0.9889; neighbours 4 O at 2.45–2.71 Å
P ×2 at 0.8754 0.8779 0.6479; neighbours 4 O at 1.52–1.57 Å
P ×2 at 0.6265 0.3402 0.1312; neighbours 4 O at 1.52–1.57 Å
P ×2 at 0.7466 0.2799 0.7067; neighbours 4 O at 1.51–1.56 Å
O ×2 at 0.6905 0.9599 0.5816; neighbours 1 P at 1.57 Å, 2 Mn at 1.93–2.24 Å
O ×2 at 0.8126 0.3860 0.0549; neighbours 1 P at 1.53 Å, 2 Mn at 2.16–2.29 Å
O ×2 at 0.8952 0.9949 0.3302; neighbours 1 P at 1.54 Å, 2 Mn at 2.12–2.20 Å
O ×2 at 0.6001 0.6816 0.0017; neighbours 1 P at 1.55 Å, 2 Mn at 2.15–2.17 Å
O ×2 at 0.8265 0.7294 0.5268; neighbours 1 P at 1.52 Å, 1 Mn at 2.18 Å, 2 Na at 2.41–2.61 Å
O ×2 at 0.6721 0.4688 0.2728; neighbours 1 P at 1.52 Å, 1 Mn at 2.17 Å, 2 Na at 2.39–2.59 Å
O ×2 at 0.7414 0.2586 0.5262; neighbours 1 P at 1.56 Å, 1 Mn at 1.88 Å, 2 Na at 2.34–2.96 Å
O ×2 at 0.7320 0.4497 0.7301; neighbours 1 P at 1.51 Å, 1 Mn at 2.06 Å, 2 Na at 2.27–3.00 Å
O ×2 at 0.5387 0.1584 0.7367; neighbours 1 P at 1.56 Å, 2 Mn at 1.98–2.34 Å
O ×2 at 0.9619 0.2564 0.8163; neighbours 1 P at 1.53 Å, 2 Mn at 2.18–2.23 Å
O ×2 at 0.8721 0.8345 0.8174; neighbours 1 P at 1.53 Å, 1 Mn at 2.14 Å, 2 Ag at 2.45–2.55 Å
O ×2 at 0.6068 0.1677 0.1895; neighbours 1 P at 1.57 Å, 1 Mn at 1.93 Å, 2 Ag at 2.47–2.71 Å
Volume 223.8 Å³ per formula unit, formation energy −1078 kcal/mol

### Nd2B8O15
Space group P2/c (No. 13), 50 atoms in the conventional cell
Cell: a = 9.051 Å, b = 4.175 Å, c = 12.401 Å, β = 116.91 °
Nd ×4 at 0.6405 0.2595 0.4473; neighbours 11 O at 2.28–2.91 Å
B ×4 at 0.6067 0.2163 0.7043; neighbours 4 O at 1.41–1.54 Å
B ×4 at 0.7831 0.7300 0.7342; neighbours 4 O at 1.43–1.51 Å
B ×4 at 0.0938 0.2150 0.6266; neighbours 4 O at 1.41–1.52 Å
B ×4 at 0.9115 0.7088 0.5847; neighbours 4 O at 1.44–1.50 Å
O ×4 at 0.5254 0.2579 0.5774; neighbours 1 B at 1.41 Å, 3 Nd at 2.28–2.57 Å
O ×4 at 0.6394 0.8780 0.7368; neighbours 2 B at 1.45 Å, 2 Nd at 2.59–2.67 Å
O ×4 at 0.7777 0.6206 0.2625; neighbours 3 B at 1.51–1.54 Å
O ×4 at 0.7832 0.7776 0.6204; neighbours 2 B at 1.43–1.45 Å, 2 Nd at 2.80–2.91 Å
O ×4 at 0.8358 0.8130 0.4580; neighbours 2 B at 1.46 Å, 2 Nd at 2.53–2.88 Å
O ×4 at 0.0713 0.8763 0.6613; neighbours 3 B at 1.50–1.52 Å
O ×4 at 0.9395 0.3692 0.5872; neighbours 2 B at 1.41–1.44 Å, 1 Nd at 2.51 Å
O ×2 at 0.5000 0.3576 0.7500; neighbours 2 B at 1.45 Å, 2 Nd at 2.71 Å
Volume 208.9 Å³ per formula unit, formation energy −1738 kcal/mol